# Relaxed crystal structure (calculated, ±0.7 kcal/mol per atom)

### ZrTaTe4
Space group P-3m1 (No. 164), 6 atoms in the conventional cell
Cell: a = 3.790 Å, c = 13.320 Å
Zr ×1 at 0.0000 0.0000 0.5000; neighbours 6 Te at 2.86 Å, 6 Zr at 3.79 Å
Ta ×1 at 0.0000 0.0000 0.0000; neighbours 6 Te at 2.80 Å, 6 Ta at 3.79 Å
Te ×2 at 0.3333 0.6667 0.8682; neighbours 3 Ta at 2.80 Å
Te ×2 at 0.3333 0.6667 0.3612; neighbours 3 Zr at 2.86 Å
Volume 165.7 Å³ per formula unit, formation energy -99 kcal/mol